Relaxed crystal structure (computed, machine-learned potential, ±1.2 kcal/mol per atom)

### CaRhIn2
Space group Pnma (No. 62), 32 atoms in the conventional cell
Cell: a = 15.741 Å, b = 7.761 Å, c = 5.678 Å
Ca ×4 at 0.1036 0.7500 0.2527; neighbours 3 Rh at 3.01–3.25 Å, 10 In at 3.26–3.49 Å, 4 Ca at 4.10–4.38 Å
Ca ×4 at 0.3621 0.7500 0.5399; neighbours 3 Rh at 2.91–3.14 Å, 10 In at 3.28–3.46 Å, 4 Ca at 4.10–4.38 Å
In ×8 at 0.2875 0.5502 0.0443; neighbours 3 Rh at 2.69–2.71 Å, 4 In at 3.08–3.17 Å, 5 Ca at 3.31–3.49 Å
In ×8 at 0.4613 0.0546 0.2485; neighbours 3 Rh at 2.75–2.78 Å, 4 In at 3.03–3.22 Å, 5 Ca at 3.26–3.40 Å
Rh ×4 at 0.1867 0.7500 0.7758; neighbours 6 In at 2.69–2.78 Å, 3 Ca at 3.01–3.25 Å
Rh ×4 at 0.4287 0.7500 0.0189; neighbours 6 In at 2.71–2.76 Å, 3 Ca at 2.91–3.14 Å
Volume 86.7 Å³ per formula unit, formation energy -53 kcal/mol

---

Relaxed crystal structures (±0.05 eV per atom)

Ca2TlIn
Space group P4/mmm (No. 123), 4 atoms in the conventional cell
Cell: a = 3.820 Å, c = 7.665 Å
Ca ×2 at 0.0000 0.0000 0.7481; neighbours 4 Tl at 3.30 Å, 4 In at 3.32 Å, 6 Ca at 3.80–3.86 Å
Tl ×1 at 0.5000 0.5000 0.5000; neighbours 8 Ca at 3.30 Å
In ×1 at 0.5000 0.5000 0.0000; neighbours 8 Ca at 3.32 Å
Volume 111.8 Å³ per formula unit, formation energy -2.03 eV per formula unit

Ca2TlIn
Space group P4/mmm (No. 123), 4 atoms in the conventional cell
Cell: a = 5.418 Å, c = 3.815 Å
Ca ×2 at 0.0000 0.5000 0.0000; neighbours 4 In at 3.31 Å, 4 Tl at 3.31 Å, 6 Ca at 3.81–3.83 Å
Tl ×1 at 0.0000 0.0000 0.5000; neighbours 8 Ca at 3.31 Å
In ×1 at 0.5000 0.5000 0.5000; neighbours 8 Ca at 3.31 Å
Volume 112.0 Å³ per formula unit, formation energy -2.02 eV per formula unit

CaYbIn2
Space group Fm-3m (No. 225), 16 atoms in the conventional cell
Cell: a = 7.619 Å
Ca ×4 at 0.0000 0.0000 0.5000; neighbours 8 In at 3.30 Å, 6 Yb at 3.81 Å
Yb ×4 at 0.5000 0.5000 0.0000; neighbours 8 In at 3.30 Å, 6 Ca at 3.81 Å
In ×8 at 0.7500 0.7500 0.2500; neighbours 4 Ca at 3.30 Å, 4 Yb at 3.30 Å
Volume 110.6 Å³ per formula unit, formation energy -2.03 eV per formula unit

Ca2ZnIn
Space group Fm-3m (No. 225), 16 atoms in the conventional cell
Cell: a = 7.519 Å
Ca ×8 at 0.7500 0.7500 0.7500; neighbours 4 In at 3.26 Å, 4 Zn at 3.26 Å, 6 Ca at 3.76 Å
Zn ×4 at 0.5000 0.0000 0.5000; neighbours 8 Ca at 3.26 Å
In ×4 at 0.5000 0.0000 0.0000; neighbours 8 Ca at 3.26 Å
Volume 106.3 Å³ per formula unit, formation energy -1.37 eV per formula unit

Ca5Ir
Space group Pnma (No. 62), 24 atoms in the conventional cell
Cell: a = 7.635 Å, b = 15.710 Å, c = 6.767 Å
Ca ×4 at 0.0956 0.7500 0.6524; neighbours 2 Ir at 2.85–2.89 Å, 12 Ca at 3.59–4.04 Å
Ca ×8 at 0.1911 0.0662 0.3574; neighbours 1 Ir at 3.15 Å, 12 Ca at 3.59–4.08 Å
Ca ×8 at 0.4655 0.6446 0.3241; neighbours 2 Ir at 2.96–2.99 Å, 11 Ca at 3.31–4.03 Å
Ir ×4 at 0.2382 0.2500 0.5360; neighbours 8 Ca at 2.85–3.15 Å
Volume 202.9 Å³ per formula unit, formation energy -0.73 eV per formula unit

CaIr2
Space group Fd-3m (No. 227), 24 atoms in the conventional cell, origin choice 2
Cell: a = 7.516 Å
Ca ×8 at 0.8750 0.3750 0.3750; neighbours 12 Ir at 3.12 Å, 4 Ca at 3.25 Å
Ir ×16 at 0.2500 0.2500 0.5000; neighbours 6 Ir at 2.66 Å, 6 Ca at 3.12 Å
Volume 53.1 Å³ per formula unit, formation energy -1.02 eV per formula unit